Crystal structures (computed, ±0.05 eV/atom)

MnH6N2Cl2
Space group C2/m (No. 12), 22 atoms in the conventional cell
Cell: a = 8.168 Å, b = 8.067 Å, c = 3.797 Å, β = 91.06 °
Mn ×2 at 0.0000 0.0000 0.5000; neighbours 2 N at 2.20 Å, 4 Cl at 2.59 Å
H ×8 at 0.8174 0.3997 0.6391; neighbours 1 N at 1.02 Å
H ×4 at 0.8191 0.5000 0.2687; neighbours 1 N at 1.01 Å
N ×4 at 0.2308 0.5000 0.4885; neighbours 3 H at 1.01 Å, 1 Mn at 2.20 Å
Cl ×4 at 0.0000 0.2190 0.0000; neighbours 2 Mn at 2.59 Å
Volume 125.1 Å³ per formula unit, formation energy -0.776 eV/atom

Sr5Sb22O38
Space group P2_1/c (No. 14), 130 atoms in the conventional cell
Cell: a = 11.639 Å, b = 11.958 Å, c = 19.769 Å, β = 124.78 °
Sr ×4 at 0.1690 0.6822 0.3328; neighbours 8 O at 2.48–2.81 Å
Sr ×4 at 0.1496 0.3501 0.3311; neighbours 8 O at 2.44–3.07 Å
Sr ×2 at 0.5000 0.5000 0.5000; neighbours 8 O at 2.49–2.73 Å
Sb ×4 at 0.4664 0.3602 0.3211; neighbours 4 O at 1.94–2.18 Å
Sb ×4 at 0.4928 0.6613 0.3354; neighbours 4 O at 2.00–2.24 Å
Sb ×4 at 0.1479 0.1517 0.1695; neighbours 4 O at 1.96–2.16 Å
Sb ×4 at 0.8528 0.6808 0.0027; neighbours 3 O at 1.93–2.00 Å
Sb ×4 at 0.4920 0.4681 0.1545; neighbours 4 O at 1.94–2.26 Å
Sb ×4 at 0.1810 0.8320 0.4984; neighbours 3 O at 1.92–1.98 Å
Sb ×4 at 0.8350 0.0098 0.0111; neighbours 3 O at 1.91–2.03 Å
Sb ×4 at 0.1839 0.5091 0.1809; neighbours 4 O at 1.96–2.42 Å
Sb ×4 at 0.1977 0.8692 0.1911; neighbours 4 O at 1.91–2.36 Å
Sb ×4 at 0.1481 0.0342 0.3453; neighbours 4 O at 1.98–2.23 Å
Sb ×4 at 0.5086 0.8040 0.5052; neighbours 3 O at 1.94–1.97 Å
O ×4 at 0.9424 0.0188 0.2781; neighbours 2 Sb at 1.98–2.05 Å, 2 Sr at 2.66–2.69 Å
O ×4 at 0.4626 0.6849 0.4244; neighbours 2 Sb at 1.97–2.00 Å, 2 Sr at 2.56–2.81 Å
O ×4 at 0.2934 0.0169 0.2359; neighbours 3 Sb at 2.00–2.26 Å
O ×4 at 0.1032 0.1556 0.2512; neighbours 2 Sb at 1.96–2.18 Å, 2 Sr at 2.63–2.69 Å
O ×4 at 0.1052 0.8524 0.2449; neighbours 1 Sb at 1.91 Å, 2 Sr at 2.44–2.50 Å
O ×4 at 0.2872 0.6295 0.2609; neighbours 2 Sb at 1.96–2.00 Å, 1 Sr at 2.56 Å
O ×4 at 0.5295 0.4971 0.3848; neighbours 2 Sb at 1.94–2.13 Å, 1 Sr at 2.49 Å
O ×4 at 0.6053 0.3312 0.2009; neighbours 3 Sb at 1.97–2.24 Å
O ×4 at 0.7609 0.0162 0.0761; neighbours 1 Sb at 1.91 Å, 3 Sr at 2.48–2.51 Å
O ×4 at 0.2616 0.3813 0.2571; neighbours 2 Sb at 1.97 Å, 1 Sr at 2.48 Å
O ×4 at 0.4203 0.4733 0.2221; neighbours 3 Sb at 1.94–2.42 Å
O ×4 at 0.1279 0.9758 0.4454; neighbours 2 Sb at 1.92–2.23 Å
O ×4 at 0.5802 0.6916 0.5910; neighbours 2 Sb at 1.94–2.18 Å, 2 Sr at 2.64–2.73 Å
O ×4 at 0.8490 0.6767 0.1004; neighbours 2 Sb at 1.96–2.00 Å, 1 Sr at 2.47 Å
O ×4 at 0.0376 0.0124 0.1102; neighbours 3 Sb at 2.02–2.36 Å
O ×4 at 0.3132 0.7958 0.4690; neighbours 2 Sb at 1.96–1.98 Å, 1 Sr at 2.60 Å
O ×4 at 0.6563 0.6540 0.9220; neighbours 2 Sb at 1.93–2.10 Å
O ×4 at 0.0518 0.7347 0.4076; neighbours 2 Sb at 1.94–2.16 Å, 1 Sr at 2.60 Å
O ×4 at 0.8294 0.8459 0.0070; neighbours 2 Sb at 1.96–2.00 Å, 1 Sr at 3.07 Å
Volume 1129.8 Å³ per formula unit, formation energy -1.813 eV/atom

LiV2OF5
Space group P3_121 (No. 152), 27 atoms in the conventional cell
Cell: a = 5.106 Å, c = 13.530 Å
Li ×3 at 0.6886 0.6886 0.0000; neighbours 2 F at 1.86 Å, 1 O at 1.90 Å
V ×6 at 0.6772 0.6905 0.2541; neighbours 1 O at 1.82 Å, 5 F at 1.93–2.03 Å
O ×3 at 0.0000 0.9389 0.6667; neighbours 2 V at 1.82 Å, 1 Li at 1.90 Å
F ×6 at 0.6033 0.9360 0.1624; neighbours 2 V at 1.93–2.01 Å
F ×6 at 0.3628 0.6778 0.6665; neighbours 1 Li at 1.86 Å, 2 V at 1.99–2.03 Å
F ×3 at 0.0000 0.7219 0.1667; neighbours 2 V at 1.97 Å
Volume 101.8 Å³ per formula unit, formation energy -3.013 eV/atom

NaMgMoO3
Space group P4mm (No. 99), 6 atoms in the conventional cell
Cell: a = 3.682 Å, c = 7.873 Å
Na ×1 at 0.0000 0.0000 0.5326; neighbours 4 O at 2.76 Å
Mg ×1 at 0.0000 0.0000 0.0839; neighbours 4 O at 2.00 Å
Mo ×1 at 0.5000 0.5000 0.8678; neighbours 5 O at 1.74–2.06 Å
O ×2 at 0.0000 0.5000 0.9843; neighbours 2 Mg at 2.00 Å, 2 Mo at 2.06 Å
O ×1 at 0.5000 0.5000 0.6471; neighbours 1 Mo at 1.74 Å, 4 Na at 2.76 Å
Volume 106.7 Å³ per formula unit, formation energy -1.672 eV/atom

N2I
Space group P-1 (No. 2), 6 atoms in the conventional cell
Cell: a = 4.316 Å, b = 5.913 Å, c = 7.333 Å, α = 95.48 °, β = 103.22 °, γ = 92.94 °
I ×2 at 0.3978 0.2839 0.0087; neighbours 1 I at 2.68 Å
N ×2 at 0.3881 0.9816 0.4458; neighbours 1 N at 1.10 Å
N ×2 at 0.1153 0.4620 0.5105; neighbours 1 N at 1.10 Å
Volume 90.4 Å³ per formula unit, formation energy 0.016 eV/atom

Li2BaP2O7
Space group C2/c (No. 15), 96 atoms in the conventional cell
Cell: a = 7.045 Å, b = 12.063 Å, c = 13.776 Å, β = 90.70 °
Ba ×8 at 0.1830 0.9729 0.1207; neighbours 10 O at 2.67–3.48 Å
Li ×4 at 0.5000 0.7335 0.2500; neighbours 4 O at 1.93 Å
Li ×4 at 0.5000 0.2682 0.2500; neighbours 4 O at 2.03–2.07 Å
Li ×8 at 0.5362 0.7329 0.0096; neighbours 5 O at 1.93–2.33 Å
P ×8 at 0.7178 0.1314 0.1349; neighbours 4 O at 1.51–1.64 Å
P ×8 at 0.6779 0.8952 0.1197; neighbours 4 O at 1.51–1.63 Å
O ×8 at 0.8779 0.1132 0.0640; neighbours 1 P at 1.52 Å, 1 Li at 1.98 Å, 2 Ba at 2.78–2.84 Å
O ×8 at 0.8269 0.1100 0.6995; neighbours 1 P at 1.51 Å, 1 Li at 2.03 Å, 2 Ba at 2.67–2.92 Å
O ×8 at 0.7601 0.1254 0.5205; neighbours 1 P at 1.51 Å, 2 Li at 1.98–2.33 Å, 2 Ba at 2.71–3.48 Å
O ×8 at 0.5027 0.1750 0.6349; neighbours 1 P at 1.51 Å, 2 Li at 1.93–2.07 Å, 1 Ba at 2.88 Å
O ×8 at 0.5880 0.9802 0.6218; neighbours 2 P at 1.63 Å, 1 Ba at 2.91 Å
O ×8 at 0.5859 0.7732 0.6118; neighbours 1 P at 1.51 Å, 2 Li at 1.93–2.07 Å, 1 Ba at 3.05 Å
O ×8 at 0.7817 0.8648 0.7401; neighbours 1 P at 1.51 Å, 1 Li at 1.95 Å, 1 Ba at 2.75 Å
Volume 146.3 Å³ per formula unit, formation energy -2.893 eV/atom